Relaxed crystal structures (calculated, from a machine-learned potential, ±0.05 eV per atom)

V2H12C4S4O15
Space group C2/c (No. 15), 148 atoms in the conventional cell
Cell: a = 20.623 Å, b = 5.777 Å, c = 16.337 Å, β = 128.04 °
V ×8 at 0.5938 0.7542 0.3718; neighbours 6 O at 1.57–2.20 Å
H ×8 at 0.7490 0.3479 0.5935; neighbours 1 C at 1.09 Å
H ×8 at 0.6586 0.2326 0.5727; neighbours 1 C at 1.09 Å
H ×8 at 0.7543 0.2361 0.7001; neighbours 1 C at 1.09 Å
H ×8 at 0.4843 0.3137 0.4513; neighbours 1 C at 1.09 Å
H ×8 at 0.4423 0.4137 0.3229; neighbours 1 C at 1.08 Å
H ×8 at 0.8763 0.7978 0.3498; neighbours 1 C at 1.09 Å
C ×8 at 0.7251 0.2207 0.6177; neighbours 3 H at 1.09 Å, 1 S at 1.74 Å
C ×8 at 0.4367 0.2904 0.3683; neighbours 3 H at 1.08 Å, 1 S at 1.74 Å
S ×8 at 0.7451 0.9448 0.5951; neighbours 3 O at 1.43–1.50 Å, 1 C at 1.74 Å
S ×8 at 0.4491 0.0121 0.3384; neighbours 3 O at 1.43–1.52 Å, 1 C at 1.74 Å
O ×8 at 0.7253 0.7718 0.6389; neighbours 1 S at 1.43 Å
O ×8 at 0.3960 0.9924 0.2252; neighbours 1 S at 1.46 Å, 1 V at 2.20 Å
O ×4 at 0.5000 0.6660 0.2500; neighbours 2 V at 1.79 Å
O ×8 at 0.8331 0.9477 0.6390; neighbours 1 S at 1.48 Å, 1 V at 2.00 Å
O ×8 at 0.5382 0.0134 0.3803; neighbours 1 S at 1.52 Å, 1 V at 1.94 Å
O ×8 at 0.5916 0.5833 0.4452; neighbours 1 V at 1.57 Å
O ×8 at 0.6951 0.9292 0.4795; neighbours 1 S at 1.50 Å, 1 V at 1.99 Å
O ×8 at 0.9342 0.3418 0.3889; neighbours 1 S at 1.43 Å
Volume 383.3 Å³ per formula unit, formation energy -39.44 eV per formula unit

---

VH6C2S2O7
Space group P2_1/c (No. 14), 72 atoms in the conventional cell
Cell: a = 11.170 Å, b = 8.630 Å, c = 9.090 Å, β = 113.06 °
V ×4 at 0.3190 0.3514 0.3317; neighbours 6 O at 1.59–2.20 Å
H ×4 at 0.3846 0.9115 0.2764; neighbours 1 C at 1.09 Å
H ×4 at 0.3080 0.7959 0.0994; neighbours 1 C at 1.09 Å
H ×4 at 0.2677 0.7678 0.2703; neighbours 1 C at 1.09 Å
H ×4 at 0.9395 0.1586 0.3682; neighbours 1 C at 1.09 Å
H ×4 at 0.0267 0.3146 0.3234; neighbours 1 C at 1.09 Å
H ×4 at 0.9904 0.1435 0.2042; neighbours 1 C at 1.09 Å
C ×4 at 0.3438 0.7990 0.2292; neighbours 3 H at 1.09 Å, 1 S at 1.75 Å
C ×4 at 0.0134 0.1899 0.3234; neighbours 3 H at 1.09 Å, 1 S at 1.75 Å
S ×4 at 0.4663 0.6601 0.3058; neighbours 3 O at 1.44–1.47 Å, 1 C at 1.75 Å
S ×4 at 0.1589 0.1049 0.4524; neighbours 3 O at 1.43–1.48 Å, 1 C at 1.75 Å
O ×4 at 0.2459 0.4693 0.4017; neighbours 1 V at 1.59 Å
O ×4 at 0.5722 0.6892 0.2567; neighbours 1 S at 1.44 Å, 1 V at 2.20 Å
O ×4 at 0.5065 0.6681 0.4798; neighbours 1 S at 1.47 Å, 1 V at 2.04 Å
O ×4 at 0.4074 0.5090 0.2426; neighbours 1 S at 1.47 Å, 1 V at 2.03 Å
O ×4 at 0.1440 0.9399 0.4510; neighbours 1 S at 1.43 Å
O ×4 at 0.1827 0.1780 0.6089; neighbours 1 S at 1.48 Å, 1 V at 2.02 Å
O ×4 at 0.2608 0.1501 0.3948; neighbours 1 S at 1.48 Å, 1 V at 2.02 Å
Volume 201.6 Å³ per formula unit, formation energy -19.50 eV per formula unit

---

ZnH6C2S2O6
Space group Cc (No. 9), 68 atoms in the conventional cell
Cell: a = 8.236 Å, b = 10.616 Å, c = 8.906 Å, β = 116.35 °
Zn ×4 at 0.9991 0.1451 0.0545; neighbours 6 O at 2.01–2.34 Å
H ×4 at 0.3733 0.5449 0.3369; neighbours 1 O at 0.98 Å
H ×4 at 0.8620 0.1989 0.7338; neighbours 1 O at 0.98 Å
H ×4 at 0.0683 0.5500 0.2163; neighbours 1 C at 1.09 Å
H ×4 at 0.0800 0.5503 0.4211; neighbours 1 C at 1.09 Å
H ×4 at 0.2351 0.2385 0.8259; neighbours 1 C at 1.09 Å
H ×4 at 0.0721 0.1630 0.6400; neighbours 1 C at 1.09 Å
C ×4 at 0.1371 0.5108 0.3421; neighbours 2 H at 1.09 Å, 1 O at 1.40 Å, 1 S at 1.83 Å
C ×4 at 0.1203 0.1742 0.7744; neighbours 2 H at 1.09 Å, 1 O at 1.41 Å, 1 S at 1.83 Å
S ×4 at 0.0878 0.3421 0.3258; neighbours 2 O at 1.52–1.54 Å, 1 C at 1.83 Å
S ×4 at 0.7028 0.5211 0.8736; neighbours 2 O at 1.52–1.54 Å, 1 C at 1.83 Å
O ×4 at 0.1262 0.3071 0.1767; neighbours 1 S at 1.54 Å, 1 Zn at 2.06 Å
O ×4 at 0.2437 0.2962 0.4865; neighbours 1 S at 1.52 Å, 1 Zn at 2.01 Å
O ×4 at 0.3249 0.5305 0.4185; neighbours 1 H at 0.98 Å, 1 C at 1.40 Å, 1 Zn at 2.34 Å
O ×4 at 0.7065 0.5463 0.0429; neighbours 1 S at 1.52 Å, 1 Zn at 2.05 Å
O ×4 at 0.0350 0.9400 0.7725; neighbours 1 S at 1.54 Å, 1 Zn at 2.04 Å
O ×4 at 0.9857 0.2163 0.8189; neighbours 1 H at 0.98 Å, 1 C at 1.41 Å, 1 Zn at 2.19 Å
Volume 174.5 Å³ per formula unit, formation energy -14.46 eV per formula unit

---

C12H36O3Sb2Si6
Space group P-1 (No. 2), 118 atoms in the conventional cell
Cell: a = 9.602 Å, b = 9.647 Å, c = 16.145 Å, α = 91.56 °, β = 91.45 °, γ = 119.16 °
Si ×2 at 0.5707 0.2559 0.8635; neighbours 1 O at 1.64 Å, 2 C at 1.86 Å, 1 Sb at 2.57 Å
Si ×2 at 0.1265 0.9640 0.8372; neighbours 1 O at 1.64 Å, 2 C at 1.86 Å, 1 Sb at 2.56 Å
Si ×2 at 0.2771 0.4069 0.8247; neighbours 1 O at 1.63 Å, 2 C at 1.86 Å, 1 Sb at 2.56 Å
Si ×2 at 0.5736 0.1701 0.6733; neighbours 1 O at 1.64 Å, 2 C at 1.86 Å, 1 Sb at 2.56 Å
Si ×2 at 0.1304 0.9761 0.6433; neighbours 1 O at 1.64 Å, 2 C at 1.86 Å, 1 Sb at 2.56 Å
Si ×2 at 0.3823 0.4172 0.6407; neighbours 1 O at 1.64 Å, 2 C at 1.86 Å, 1 Sb at 2.57 Å
Sb ×2 at 0.3100 0.2199 0.9226; neighbours 3 Si at 2.56 Å
Sb ×2 at 0.3736 0.1743 0.5666; neighbours 3 Si at 2.56 Å
H ×2 at 0.8465 0.4737 0.8806; neighbours 1 C at 1.09 Å
H ×2 at 0.7132 0.5508 0.8873; neighbours 1 C at 1.09 Å
H ×2 at 0.7429 0.4560 0.9721; neighbours 1 C at 1.09 Å
H ×2 at 0.5264 0.9800 0.8768; neighbours 1 C at 1.09 Å
H ×2 at 0.7311 0.1224 0.8831; neighbours 1 C at 1.09 Å
H ×2 at 0.6126 0.0978 0.9690; neighbours 1 C at 1.09 Å
H ×2 at 0.0726 0.6894 0.8490; neighbours 1 C at 1.09 Å
H ×2 at 0.2680 0.8227 0.8881; neighbours 1 C at 1.09 Å
H ×2 at 0.1026 0.7837 0.9484; neighbours 1 C at 1.09 Å
H ×2 at 0.8943 0.0084 0.8111; neighbours 1 C at 1.09 Å
H ×2 at 0.8385 0.8050 0.8050; neighbours 1 C at 1.09 Å
H ×2 at 0.8742 0.9054 0.9030; neighbours 1 C at 1.09 Å
H ×2 at 0.4178 0.6522 0.9150; neighbours 1 C at 1.09 Å
H ×2 at 0.5498 0.6417 0.8449; neighbours 1 C at 1.09 Å
H ×2 at 0.4075 0.6952 0.8098; neighbours 1 C at 1.09 Å
H ×2 at 0.0575 0.4107 0.9002; neighbours 1 C at 1.09 Å
H ×2 at 0.0548 0.4595 0.7953; neighbours 1 C at 1.09 Å
H ×2 at 0.9810 0.2595 0.8207; neighbours 1 C at 1.09 Å
H ×2 at 0.8021 0.4076 0.6183; neighbours 1 C at 1.09 Å
H ×2 at 0.8679 0.2952 0.6759; neighbours 1 C at 1.09 Å
H ×2 at 0.7839 0.2299 0.5739; neighbours 1 C at 1.09 Å
H ×2 at 0.5314 0.9059 0.6280; neighbours 1 C at 1.09 Å
H ×2 at 0.6169 0.9581 0.7302; neighbours 1 C at 1.09 Å
H ×2 at 0.4103 0.8915 0.7123; neighbours 1 C at 1.09 Å
H ×2 at 0.1533 0.7404 0.5970; neighbours 1 C at 1.09 Å
H ×2 at 0.9584 0.6863 0.6280; neighbours 1 C at 1.09 Å
H ×2 at 0.0210 0.7676 0.5303; neighbours 1 C at 1.09 Å
H ×2 at 0.9421 0.0378 0.5682; neighbours 1 C at 1.09 Å
H ×2 at 0.8579 0.9374 0.6586; neighbours 1 C at 1.09 Å
H ×2 at 0.0028 0.1425 0.6657; neighbours 1 C at 1.09 Å
H ×2 at 0.1464 0.4109 0.5705; neighbours 1 C at 1.09 Å
H ×2 at 0.2890 0.6048 0.6071; neighbours 1 C at 1.09 Å
H ×2 at 0.3203 0.5238 0.5148; neighbours 1 C at 1.09 Å
H ×2 at 0.6551 0.6130 0.6034; neighbours 1 C at 1.09 Å
H ×2 at 0.5948 0.6822 0.6900; neighbours 1 C at 1.09 Å
H ×2 at 0.6581 0.5385 0.7025; neighbours 1 C at 1.09 Å
C ×2 at 0.7329 0.4530 0.9044; neighbours 3 H at 1.09 Å, 1 Si at 1.86 Å
C ×2 at 0.6129 0.0985 0.9015; neighbours 3 H at 1.09 Å, 1 Si at 1.87 Å
C ×2 at 0.1451 0.8001 0.8854; neighbours 3 H at 1.09 Å, 1 Si at 1.86 Å
C ×2 at 0.9139 0.9178 0.8395; neighbours 3 H at 1.09 Å, 1 Si at 1.87 Å
C ×2 at 0.4275 0.6183 0.8513; neighbours 3 H at 1.09 Å, 1 Si at 1.86 Å
C ×2 at 0.0732 0.3813 0.8365; neighbours 3 H at 1.09 Å, 1 Si at 1.87 Å
C ×2 at 0.7760 0.2872 0.6315; neighbours 3 H at 1.09 Å, 1 Si at 1.86 Å
C ×2 at 0.5283 0.9611 0.6875; neighbours 3 H at 1.09 Å, 1 Si at 1.87 Å
C ×2 at 0.0599 0.7739 0.5950; neighbours 3 H at 1.09 Å, 1 Si at 1.86 Å
C ×2 at 0.9682 0.0288 0.6335; neighbours 3 H at 1.09 Å, 1 Si at 1.86 Å
C ×2 at 0.2739 0.4953 0.5767; neighbours 3 H at 1.09 Å, 1 Si at 1.86 Å
C ×2 at 0.5932 0.5774 0.6613; neighbours 3 H at 1.09 Å, 1 Si at 1.87 Å
O ×2 at 0.5724 0.2556 0.7622; neighbours 2 Si at 1.64 Å
O ×2 at 0.1777 0.9700 0.7409; neighbours 2 Si at 1.64 Å
O ×2 at 0.2894 0.3643 0.7276; neighbours 2 Si at 1.63 Å
Volume 652.1 Å³ per formula unit, formation energy -23.47 eV per formula unit

---

C2H6OSe
Space group P-1 (No. 2), 20 atoms in the conventional cell
Cell: a = 4.905 Å, b = 5.975 Å, c = 6.807 Å, α = 72.60 °, β = 89.94 °, γ = 84.99 °
H ×2 at 0.1781 0.0094 0.7915; neighbours 1 C at 1.09 Å
H ×2 at 0.5352 0.7573 0.4954; neighbours 1 C at 1.09 Å
H ×2 at 0.2476 0.6499 0.3992; neighbours 1 C at 1.09 Å
H ×2 at 0.2126 0.9342 0.4444; neighbours 1 C at 1.09 Å
H ×2 at 0.2400 0.7958 0.0412; neighbours 1 C at 1.09 Å
H ×2 at 0.5174 0.8640 0.8668; neighbours 1 C at 1.09 Å
C ×2 at 0.3134 0.7559 0.4929; neighbours 3 H at 1.09 Å, 1 Se at 1.93 Å
C ×2 at 0.2982 0.8497 0.8810; neighbours 3 H at 1.09 Å, 1 Se at 1.93 Å
Se ×2 at 0.2163 0.5987 0.7724; neighbours 1 O at 1.68 Å, 2 C at 1.93 Å
O ×2 at 0.8727 0.6266 0.7575; neighbours 1 Se at 1.68 Å
Volume 94.8 Å³ per formula unit, formation energy -2.16 eV per formula unit

---

Zn3H78Si12C26O4
Space group P-1 (No. 2), 123 atoms in the conventional cell
Cell: a = 9.629 Å, b = 11.405 Å, c = 13.344 Å, α = 102.77 °, β = 95.68 °, γ = 112.42 °
Zn: neighbours 2 to 4 O at 1.94–1.99 Å, 0 to 1 C at 1.94 Å
Si: neighbours 0 to 3 C at 1.88 Å, 1 to 3 Si at 2.35–2.38 Å, 0 to 1 O at 1.67 Å
H: neighbours 1 C at 1.09 Å
C: neighbours 3 H at 1.09 Å, 0 to 1 Si at 1.88 Å, 0 to 1 Zn at 1.94 Å
O: neighbours 1 Si at 1.67 Å, 2 Zn at 1.94–1.99 Å
Volume 1293.6 Å³ per formula unit, formation energy -35.37 eV per formula unit